# Relaxed crystal structure (calculated, machine-learned potential, ±5 kJ/mol per atom)

### La6Co13Bi
Space group I4/mcm (No. 140), 80 atoms in the conventional cell
Cell: a = 8.070 Å, c = 23.331 Å
La ×8 at 0.5000 0.5000 0.0998; neighbours 12 Co at 2.94–3.25 Å, 1 Bi at 3.51 Å, 5 La at 3.57–4.65 Å
La ×16 at 0.6602 0.1602 0.3198; neighbours 4 Co at 2.93–3.35 Å, 2 Bi at 3.44 Å, 10 La at 3.57–4.29 Å
Co ×4 at 0.5000 0.0000 0.5000; neighbours 12 Co at 2.37–2.44 Å
Co ×16 at 0.7133 0.5649 0.0000; neighbours 10 Co at 2.37–2.54 Å, 2 La at 2.94 Å
Co ×16 at 0.6766 0.1766 0.4449; neighbours 9 Co at 2.39–2.57 Å, 3 La at 2.93–3.15 Å
Co ×16 at 0.8848 0.3848 0.4120; neighbours 7 Co at 2.44–2.63 Å, 5 La at 3.12–3.35 Å
Bi ×4 at 0.0000 0.0000 0.2500; neighbours 10 La at 3.44–3.51 Å
Volume 379.9 Å³ per formula unit, formation energy -346 kJ/mol